## Polymorphs of Nd3Ti4O12 (calculated, machine-learned potential, ±12 kJ/mol)

A) Pm, 226.8 Å³ per formula unit, energy above the lowest 75.0 kJ/mol
   Nd: 12 O at 2.35–3.33 Å
   Ti: 6 O at 1.89–2.04 Å
   O: 2 Ti at 1.89–2.04 Å, 2 to 4 Nd at 2.35–3.33 Å

B) Pnma, 224.1 Å³ per formula unit, energy above the lowest 0.0 kJ/mol
   Nd: 9 to 12 O at 2.32–3.25 Å
   Ti: 6 O at 1.82–2.24 Å, 0 to 1 Ti at 2.73 Å
   O: 2 Ti at 1.82–2.24 Å, 2 to 4 Nd at 2.32–3.25 Å